## Crystal structures (calculated, ±0.05 eV/atom)

NaZrSi2O7
Space group P-1 (No. 2), 22 atoms in the conventional cell
Cell: a = 5.527 Å, b = 6.962 Å, c = 8.410 Å, α = 113.00 °, β = 90.30 °, γ = 90.49 °
Na ×2 at 0.2104 0.1979 0.5674; neighbours 6 O at 2.35–2.89 Å
Zr ×2 at 0.7541 0.1911 0.2605; neighbours 6 O at 1.96–2.24 Å
Si ×2 at 0.6920 0.4618 0.7161; neighbours 4 O at 1.59–1.64 Å
Si ×2 at 0.7510 0.1078 0.8227; neighbours 4 O at 1.61–1.64 Å
O ×2 at 0.0040 0.0283 0.7242; neighbours 1 Si at 1.62 Å, 1 Zr at 2.08 Å, 2 Na at 2.38–2.61 Å
O ×2 at 0.8244 0.3209 0.5378; neighbours 1 Si at 1.62 Å, 1 Zr at 2.18 Å, 1 Na at 2.35 Å
O ×2 at 0.5766 0.4696 0.3033; neighbours 1 Si at 1.59 Å, 1 Zr at 2.08 Å, 1 Na at 2.43 Å
O ×2 at 0.7457 0.0933 0.0085; neighbours 1 Si at 1.61 Å, 1 Zr at 1.96 Å
O ×2 at 0.0985 0.3581 0.2521; neighbours 1 Si at 1.64 Å, 1 Zr at 2.24 Å
O ×2 at 0.4683 0.0328 0.3010; neighbours 1 Si at 1.64 Å, 1 Zr at 2.02 Å, 2 Na at 2.53–2.89 Å
O ×2 at 0.7068 0.3507 0.8510; neighbours 2 Si at 1.61–1.63 Å
Volume 148.9 Å³ per formula unit, formation energy -2.902 eV/atom

Li3W8O24
Space group P222 (No. 16), 35 atoms in the conventional cell
Cell: a = 7.378 Å, b = 7.424 Å, c = 7.436 Å
Li ×1 at 0.0000 0.5000 0.5000; neighbours 4 O at 2.11 Å
Li ×1 at 0.5000 0.0000 0.0000; neighbours 4 O at 2.11 Å
Li ×1 at 0.5000 0.5000 0.5000; neighbours 4 O at 2.11 Å
W ×4 at 0.2554 0.7627 0.2645; neighbours 6 O at 1.83–1.99 Å
W ×4 at 0.7573 0.2604 0.7656; neighbours 6 O at 1.83–2.00 Å
O ×4 at 0.2910 0.7078 0.0043; neighbours 2 W at 1.83–1.99 Å
O ×4 at 0.7898 0.2062 0.5039; neighbours 2 W at 1.83–2.00 Å
O ×4 at 0.8014 0.5021 0.7046; neighbours 2 W at 1.88–1.99 Å, 1 Li at 2.11 Å
O ×4 at 0.3052 0.0027 0.2079; neighbours 2 W at 1.87–1.98 Å, 1 Li at 2.11 Å
O ×4 at 0.9983 0.2097 0.2064; neighbours 2 W at 1.85–1.93 Å
O ×4 at 0.4985 0.7026 0.6996; neighbours 2 W at 1.89–1.97 Å, 1 Li at 2.11 Å
Volume 407.3 Å³ per formula unit, formation energy -2.236 eV/atom

Pt2ZnCd
Space group P4/mmm (No. 123), 4 atoms in the conventional cell
Cell: a = 2.909 Å, c = 7.204 Å
Zn ×1 at 0.0000 0.0000 0.0000; neighbours 8 Pt at 2.63 Å, 4 Zn at 2.91 Å
Cd ×1 at 0.0000 0.0000 0.5000; neighbours 8 Pt at 2.85 Å, 4 Cd at 2.91 Å
Pt ×2 at 0.5000 0.5000 0.2269; neighbours 4 Zn at 2.63 Å, 4 Cd at 2.85 Å, 5 Pt at 2.91–3.27 Å
Volume 61.0 Å³ per formula unit, formation energy -0.506 eV/atom

KTaWO6
Space group Ima2 (No. 46), 36 atoms in the conventional cell
Cell: a = 7.293 Å, b = 10.114 Å, c = 7.588 Å
K ×4 at 0.2500 0.8335 0.3631; neighbours 6 O at 2.73–3.13 Å
Ta ×4 at 0.5000 0.0000 0.9828; neighbours 6 O at 1.92–2.04 Å
W ×4 at 0.7500 0.7552 0.7063; neighbours 6 O at 1.75–2.30 Å
O ×4 at 0.7500 0.4307 0.5033; neighbours 2 Ta at 1.96 Å, 2 K at 2.88–2.90 Å
O ×4 at 0.7500 0.8208 0.4922; neighbours 2 W at 1.75–2.30 Å
O ×8 at 0.0685 0.1303 0.8118; neighbours 1 Ta at 1.92 Å, 1 W at 1.93 Å, 1 K at 3.13 Å
O ×8 at 0.4324 0.1291 0.1791; neighbours 1 W at 1.85 Å, 1 Ta at 2.04 Å, 1 K at 2.73 Å
Volume 139.9 Å³ per formula unit, formation energy -2.624 eV/atom

Mg2CrN3
Space group Cmc2_1 (No. 36), 24 atoms in the conventional cell
Cell: a = 9.934 Å, b = 5.802 Å, c = 4.913 Å
Mg ×8 at 0.1621 0.6709 0.9679; neighbours 4 N at 2.06–2.15 Å
Cr ×4 at 0.0000 0.1726 0.9774; neighbours 4 N at 1.75–1.86 Å
N ×8 at 0.1499 0.6833 0.4036; neighbours 1 Cr at 1.75 Å, 3 Mg at 2.07–2.15 Å
N ×4 at 0.0000 0.1298 0.3517; neighbours 2 Cr at 1.86 Å, 2 Mg at 2.06 Å
Volume 70.8 Å³ per formula unit, formation energy -0.672 eV/atom

Hf2Co4P3
Space group P-62m (No. 189), 36 atoms in the conventional cell
Cell: a = 12.048 Å, c = 3.611 Å
Hf ×3 at 0.8247 0.8247 0.0000; neighbours 6 P at 2.72–2.77 Å, 10 Co at 2.78–3.21 Å, 4 Hf at 3.61–3.66 Å
Hf ×3 at 0.4453 0.4453 0.5000; neighbours 6 P at 2.53–3.27 Å, 8 Co at 2.70–2.78 Å, 4 Hf at 3.54–3.61 Å
Hf ×2 at 0.3333 0.6667 0.5000; neighbours 6 P at 2.76 Å, 9 Co at 2.98–3.09 Å, 5 Hf at 3.54–3.61 Å
Co ×6 at 0.6289 0.8221 0.5000; neighbours 4 P at 2.18–2.27 Å, 4 Co at 2.59 Å, 4 Hf at 2.70–3.09 Å
Co ×3 at 0.0000 0.7223 0.0000; neighbours 4 P at 2.19–2.31 Å, 4 Co at 2.59 Å, 4 Hf at 2.71–2.93 Å
Co ×6 at 0.8729 0.3546 0.0000; neighbours 4 P at 2.20–2.41 Å, 3 Co at 2.59–2.65 Å, 5 Hf at 2.78–3.21 Å
Co ×1 at 0.0000 0.0000 0.5000; neighbours 3 P at 2.10 Å, 6 Hf at 2.78 Å
P ×3 at 0.0000 0.3444 0.5000; neighbours 6 Co at 2.18–2.41 Å, 3 Hf at 2.53–2.72 Å
P ×6 at 0.8272 0.5167 0.0000; neighbours 5 Co at 2.20–2.31 Å, 4 Hf at 2.62–2.76 Å
P ×3 at 0.1741 0.1741 0.5000; neighbours 5 Co at 2.10–2.27 Å, 5 Hf at 2.77–3.27 Å
Volume 113.5 Å³ per formula unit, formation energy -1.039 eV/atom
Same arrangement of atoms: Sr2Pt3In4, Sr2Au3In4